Relaxed crystal structures (calculated, from a machine-learned potential, ±0.05 eV/atom)

Na2Zn11Mo12O48
Space group P1 (No. 1), 73 atoms in the conventional cell
Cell: a = 9.667 Å, b = 10.794 Å, c = 11.205 Å, α = 113.62 °, β = 98.87 °, γ = 93.51 °
Na: neighbours 5 O at 2.25–2.84 Å
Zn: neighbours 5 to 6 O at 1.93–2.27 Å
Mo: neighbours 4 to 5 O at 1.69–2.72 Å
O: neighbours 1 to 2 Mo at 1.69–2.72 Å, 0 to 2 Zn at 1.93–2.27 Å, 0 to 1 Na at 2.25–2.84 Å
Volume 1048.6 Å³ per formula unit, formation energy −1.961 eV/atom

Pt3Cu
Space group P-3m1 (No. 164), 4 atoms in the conventional cell
Cell: a = 2.713 Å, c = 8.930 Å
Cu ×1 at 0.0000 0.0000 0.0000; neighbours 6 Pt at 2.63 Å, 6 Cu at 2.71 Å
Pt ×1 at 0.0000 0.0000 0.5000; neighbours 12 Pt at 2.71–2.82 Å
Pt ×2 at 0.3333 0.6667 0.7632; neighbours 3 Cu at 2.63 Å, 9 Pt at 2.71–2.82 Å
Volume 56.9 Å³ per formula unit, formation energy −0.063 eV/atom

Nd12Ni6In
Space group Im-3 (No. 204), 38 atoms in the conventional cell
Cell: a = 9.884 Å
Nd ×24 at 0.0000 0.1869 0.3030; neighbours 4 Ni at 2.70–3.56 Å, 1 In at 3.52 Å, 10 Nd at 3.66–3.89 Å
In ×2 at 0.5000 0.5000 0.5000; neighbours 12 Nd at 3.52 Å
Ni ×12 at 0.1240 0.0000 0.5000; neighbours 1 Ni at 2.45 Å, 8 Nd at 2.70–3.56 Å
Volume 482.8 Å³ per formula unit, formation energy −0.306 eV/atom
Same arrangement of atoms: Pr12Co6In, La12Co6In, Nd12Co6In, La12Ni6Pb

Rb2MgNd2W4O16
Space group P1 (No. 1), 25 atoms in the conventional cell
Cell: a = 7.414 Å, b = 7.429 Å, c = 8.082 Å, α = 62.96 °, β = 87.69 °, γ = 61.68 °
Rb ×1 at 0.2408 0.2104 0.8616; neighbours 13 O at 2.76–3.76 Å
Rb ×1 at 0.7393 0.8221 0.1283; neighbours 13 O at 2.69–3.73 Å
Nd ×1 at 0.7453 0.2756 0.2044; neighbours 7 O at 2.31–2.60 Å
Nd ×1 at 0.2543 0.7386 0.7957; neighbours 7 O at 2.31–2.59 Å
Mg ×1 at 0.9929 0.3896 0.4818; neighbours 4 O at 1.94–2.03 Å
W ×1 at 0.3177 0.1903 0.3103; neighbours 6 O at 1.82–2.08 Å
W ×1 at 0.2897 0.7006 0.3221; neighbours 6 O at 1.80–2.09 Å
W ×1 at 0.7038 0.7977 0.6837; neighbours 6 O at 1.81–2.16 Å
W ×1 at 0.6915 0.3013 0.6849; neighbours 6 O at 1.78–2.09 Å
O ×1 at 0.3894 0.5513 0.6107; neighbours 2 W at 1.99–2.06 Å, 1 Nd at 2.37 Å, 1 Rb at 3.09 Å
O ×1 at 0.7268 0.2343 0.9267; neighbours 1 W at 1.78 Å, 1 Nd at 2.42 Å, 3 Rb at 2.69–3.76 Å
O ×1 at 0.9742 0.1208 0.6672; neighbours 1 W at 1.92 Å, 1 Mg at 1.94 Å, 1 Nd at 2.31 Å, 1 Rb at 3.04 Å
O ×1 at 0.6280 0.6452 0.9012; neighbours 1 W at 1.85 Å, 2 Nd at 2.47–2.59 Å, 2 Rb at 3.02–3.66 Å
O ×1 at 0.2279 0.4421 0.3909; neighbours 1 Mg at 2.00 Å, 2 W at 2.01–2.06 Å, 2 Rb at 3.33–3.37 Å
O ×1 at 0.6404 0.0556 0.7309; neighbours 2 W at 1.91–1.96 Å, 2 Rb at 2.79–2.97 Å
O ×1 at 0.3804 0.3513 0.0914; neighbours 1 W at 1.82 Å, 2 Nd at 2.50–2.60 Å, 2 Rb at 2.93–3.42 Å
O ×1 at 0.6103 0.4538 0.3911; neighbours 2 W at 2.08 Å, 1 Nd at 2.34 Å, 1 Rb at 3.15 Å
O ×1 at 0.9807 0.6751 0.7663; neighbours 1 W at 1.81 Å, 1 Nd at 2.33 Å, 2 Rb at 2.76–3.69 Å
O ×1 at 0.2763 0.7606 0.0788; neighbours 1 W at 1.80 Å, 1 Nd at 2.38 Å, 2 Rb at 2.86–3.73 Å
O ×1 at 0.6390 0.0194 0.4161; neighbours 2 W at 1.93–2.08 Å, 1 Nd at 2.35 Å, 1 Rb at 3.17 Å
O ×1 at 0.0251 0.8860 0.3268; neighbours 1 W at 1.80 Å, 1 Nd at 2.35 Å, 1 Rb at 3.03 Å
O ×1 at 0.7834 0.5499 0.6090; neighbours 2 W at 2.01–2.09 Å, 1 Mg at 2.03 Å, 2 Rb at 3.13–3.41 Å
O ×1 at 0.3573 0.9390 0.2647; neighbours 2 W at 1.92–1.95 Å, 2 Rb at 2.83–2.88 Å
O ×1 at 0.0172 0.3227 0.2658; neighbours 1 W at 1.93 Å, 1 Mg at 2.00 Å, 1 Nd at 2.31 Å, 1 Rb at 2.90 Å
O ×1 at 0.3683 0.9774 0.5813; neighbours 2 W at 1.95–2.16 Å, 1 Nd at 2.32 Å, 1 Rb at 3.30 Å
Volume 340.2 Å³ per formula unit, formation energy −2.584 eV/atom

Relaxed crystal structures (±0.05 eV per atom)

RbP11
Space group P2_1/m (No. 11), 48 atoms in the conventional cell
Cell: a = 6.472 Å, b = 9.700 Å, c = 17.584 Å, β = 94.62 °
Rb ×4 at 0.5792 0.4650 0.1654; neighbours 11 P at 3.39–3.93 Å, 1 Rb at 4.17 Å
P ×4 at 0.6358 0.4050 0.5827; neighbours 3 P at 2.19–2.22 Å
P ×2 at 0.6952 0.7500 0.7238; neighbours 2 P at 2.15 Å, 2 Rb at 3.44 Å
P ×4 at 0.8132 0.9120 0.5556; neighbours 3 P at 2.19–2.24 Å
P ×2 at 0.7460 0.7500 0.9585; neighbours 3 P at 2.15–2.21 Å, 2 Rb at 3.58 Å
P ×2 at 0.1565 0.7500 0.4615; neighbours 3 P at 2.20–2.29 Å
P ×4 at 0.7061 0.3681 0.7067; neighbours 3 P at 2.22–2.29 Å, 1 Rb at 3.43 Å
P ×2 at 0.7645 0.7500 0.0808; neighbours 2 P at 2.15 Å, 2 Rb at 3.40 Å
P ×2 at 0.6160 0.7500 0.6025; neighbours 3 P at 2.15–2.22 Å
P ×4 at 0.9563 0.9141 0.9237; neighbours 3 P at 2.21–2.26 Å, 2 Rb at 3.53–3.72 Å
P ×2 at 0.0266 0.7500 0.7208; neighbours 3 P at 2.15–2.23 Å, 2 Rb at 3.75 Å
P ×2 at 0.8727 0.7500 0.3744; neighbours 3 P at 2.19–2.29 Å
P ×4 at 0.0460 0.4045 0.7090; neighbours 3 P at 2.19–2.23 Å, 1 Rb at 3.39 Å
P ×4 at 0.7966 0.4133 0.9780; neighbours 3 P at 2.21–2.26 Å, 2 Rb at 3.56–3.72 Å
P ×4 at 0.0951 0.9147 0.6381; neighbours 3 P at 2.19–2.24 Å, 1 Rb at 3.93 Å
P ×2 at 0.0976 0.7500 0.0973; neighbours 3 P at 2.15–2.21 Å
Volume 275.1 Å³ per formula unit, formation energy -1.78 eV per formula unit

BaCd3
Space group Cmcm (No. 63), 16 atoms in the conventional cell
Cell: a = 7.511 Å, b = 12.870 Å, c = 4.970 Å
Ba ×4 at 0.5000 0.1648 0.7500; neighbours 12 Cd at 3.53–3.77 Å, 8 Ba at 4.92–5.01 Å
Cd ×8 at 0.2061 0.0701 0.2500; neighbours 6 Cd at 3.06–3.11 Å, 4 Ba at 3.54–3.75 Å
Cd ×4 at 0.5000 0.3601 0.2500; neighbours 6 Cd at 3.06–3.11 Å, 4 Ba at 3.53–3.77 Å
Volume 120.1 Å³ per formula unit, formation energy -0.91 eV per formula unit

SrCa3Si4
Space group Pmm2 (No. 25), 8 atoms in the conventional cell
Cell: a = 3.914 Å, b = 4.596 Å, c = 10.838 Å
Sr ×1 at 0.0000 0.5000 0.1409; neighbours 7 Si at 3.14–3.29 Å, 6 Ca at 3.63–3.89 Å, 4 Sr at 3.91–4.60 Å
Ca ×1 at 0.0000 0.0000 0.6405; neighbours 7 Si at 3.07–3.19 Å, 8 Ca at 3.55–3.91 Å
Ca ×1 at 0.5000 0.0000 0.3668; neighbours 7 Si at 3.11–3.32 Å, 4 Ca at 3.55–3.91 Å, 4 Sr at 3.89 Å
Ca ×1 at 0.5000 0.5000 0.8584; neighbours 7 Si at 3.09–3.17 Å, 2 Sr at 3.63 Å, 6 Ca at 3.83–3.91 Å
Si ×1 at 0.0000 0.5000 0.4359; neighbours 2 Si at 2.46 Å, 6 Ca at 3.11–3.19 Å, 1 Sr at 3.20 Å
Si ×1 at 0.0000 0.0000 0.9241; neighbours 2 Si at 2.45 Å, 5 Ca at 3.07–3.10 Å, 2 Sr at 3.29 Å
Si ×1 at 0.5000 0.0000 0.0602; neighbours 2 Si at 2.45 Å, 4 Sr at 3.14 Å, 3 Ca at 3.17–3.32 Å
Si ×1 at 0.5000 0.5000 0.5732; neighbours 2 Si at 2.46 Å, 7 Ca at 3.09–3.21 Å
Volume 195.0 Å³ per formula unit, formation energy -4.13 eV per formula unit

PtN2Cl2
Space group P-1 (No. 2), 10 atoms in the conventional cell
Cell: a = 6.057 Å, b = 6.314 Å, c = 6.735 Å, α = 112.23 °, β = 99.67 °, γ = 112.20 °
Pt ×1 at 0.0000 0.0000 0.0000; neighbours 2 N at 1.82 Å, 2 Cl at 2.32 Å
Pt ×1 at 0.0000 0.5000 0.5000; neighbours 4 N at 1.83–2.06 Å
N ×2 at 0.6065 0.3238 0.3954; neighbours 1 Cl at 1.60 Å, 1 Pt at 2.06 Å
N ×2 at 0.0222 0.7582 0.7617; neighbours 2 Pt at 1.82–1.83 Å
Cl ×2 at 0.0914 0.2701 0.8352; neighbours 1 Pt at 2.32 Å
Cl ×2 at 0.5174 0.6856 0.4145; neighbours 1 N at 1.60 Å
Volume 102.9 Å³ per formula unit, formation energy 5.08 eV per formula unit

RbFeMo2O8
Space group P-3m1 (No. 164), 12 atoms in the conventional cell
Cell: a = 5.684 Å, c = 7.339 Å
Rb ×1 at 0.0000 0.0000 0.5000; neighbours 12 O at 2.96–3.29 Å
Fe ×1 at 0.0000 0.0000 0.0000; neighbours 6 O at 1.98 Å
Mo ×2 at 0.3333 0.6667 0.2359; neighbours 4 O at 1.72–1.78 Å
O ×6 at 0.8382 0.1618 0.8392; neighbours 1 Mo at 1.78 Å, 1 Fe at 1.98 Å, 1 Rb at 2.96 Å
O ×2 at 0.3333 0.6667 0.4705; neighbours 1 Mo at 1.72 Å, 3 Rb at 3.29 Å
Volume 205.4 Å³ per formula unit, formation energy -24.04 eV per formula unit

Cr3Rh
Space group Pm-3n (No. 223), 8 atoms in the conventional cell
Cell: a = 4.659 Å
Cr ×6 at 0.7500 0.5000 0.0000; neighbours 10 Cr at 2.33–2.85 Å, 4 Rh at 2.60 Å
Rh ×2 at 0.5000 0.5000 0.5000; neighbours 12 Cr at 2.60 Å
Volume 50.6 Å³ per formula unit, formation energy 0.09 eV per formula unit

InCl
Space group P2_13 (No. 198), 64 atoms in the conventional cell
Cell: a = 12.188 Å
In ×12 at 0.2498 0.2190 0.9716; neighbours 5 Cl at 2.87–3.37 Å
In ×12 at 0.7514 0.7804 0.0302; neighbours 4 Cl at 2.87–3.37 Å
In ×4 at 0.0309 0.0309 0.0309; neighbours 3 Cl at 2.87 Å
In ×4 at 0.4672 0.4672 0.4672; neighbours 3 Cl at 2.87 Å
Cl ×12 at 0.9482 0.9989 0.3002; neighbours 5 In at 2.87–3.37 Å
Cl ×12 at 0.0547 0.9882 0.8005; neighbours 3 In at 2.87–2.91 Å
Cl ×4 at 0.2068 0.2068 0.2068; neighbours 6 In at 2.92–3.37 Å
Cl ×4 at 0.7988 0.7988 0.7988; neighbours 3 In at 2.89 Å
Volume 56.6 Å³ per formula unit, formation energy -1.88 eV per formula unit

EuTe
Space group Pm-3m (No. 221), 2 atoms in the conventional cell
Cell: a = 3.981 Å
Eu ×1 at 0.5000 0.5000 0.5000; neighbours 8 Te at 3.45 Å, 6 Eu at 3.98 Å
Te ×1 at 0.0000 0.0000 0.0000; neighbours 8 Eu at 3.45 Å
Volume 63.1 Å³ per formula unit, formation energy -3.55 eV per formula unit